## Mixtures of solids and their lowest-energy products at 0 K (calculated)

MgTe + Er2Te3: no products of lower energy found
3 PbF2 + 2 Tb ⟶ 3 Pb + 2 TbF3   -330 ± 5 kcal/mol
CeBr3 + ScBr3: no products of lower energy found
Sb2Te3 + 2 Ho ⟶ 2 Sb + Ho2Te3   -177 ± 6 kcal/mol
Pm2Se3 + Th ⟶ 2 PmSe + ThSe   -23 ± 5 kcal/mol
MnCl2 + W: no products of lower energy found
PrCl3 + AlCl3: no products of lower energy found
10 TmCl3 + 7 Sc ⟶ Sc7Cl10 + 10 TmCl2   -104 ± 18 kcal/mol
2 US3 + K2S ⟶ K2S3 + 2 US2   -15 ± 6 kcal/mol
CCl4 + Os ⟶ C + OsCl4   -24 ± 3 kcal/mol

---

## Reactions of solids, 0 K

3 MgTe + 2 AlF3 → 3 MgF2 + Al2Te3   -0.02 ± 0.4 eV
6 CaCl2 + Hf3N4 → 2 Ca3N2 + 3 HfCl4   22.52 ± 0.9 eV
3 AgI + NdBr3 → 3 AgBr + NdI3   1.58 ± 0.07 eV

---

3 MgTe + 2 GdBr3 ⟶ 3 MgBr2 + Gd2Te3
Formation energies (kcal/mol): MgTe −49.6; GdBr3 −193.8; MgBr2 −122.4; Gd2Te3 −189.0.
ΔE = 3×(−122.4) + 1×(−189.0) − 3×(−49.6) − 2×(−193.8) ≈ −20 ± 10 kcal/mol

Ag2Te + BeI2 ⟶ 2 AgI + BeTe
Formation energies (kcal/mol): Ag2Te −7.87; BeI2 −50.20; AgI −14.89; BeTe −25.76.
ΔE = 2×(−14.89) + 1×(−25.76) − 1×(−7.87) − 1×(−50.20) ≈ 3 ± 4 kcal/mol

3 CaCl2 + 2 AlI3 ⟶ 3 CaI2 + 2 AlCl3
Formation energies (kcal/mol): CaCl2 −191.4; AlI3 −72.4; CaI2 −128.4; AlCl3 −169.9.
ΔE = 3×(−128.4) + 2×(−169.9) − 3×(−191.4) − 2×(−72.4) ≈ −6 ± 3 kcal/mol

4 LuI3 + 3 ZrCl4 ⟶ 4 LuCl3 + 3 ZrI4
Formation energies (kcal/mol): LuI3 −133.3; ZrCl4 −236.2; LuCl3 −227.8; ZrI4 −119.1.
ΔE = 4×(−227.8) + 3×(−119.1) − 4×(−133.3) − 3×(−236.2) ≈ −27 ± 5 kcal/mol

Na3N + LuI3 ⟶ 3 NaI + LuN
Formation energies (kcal/mol): Na3N 18.9; LuI3 −133.3; NaI −69.3; LuN −92.4.
ΔE = 3×(−69.3) + 1×(−92.4) − 1×(18.9) − 1×(−133.3) ≈ −186 ± 6 kcal/mol

3 KF + LuI3 ⟶ 3 KI + LuF3
Formation energies (kcal/mol): KF −135.8; LuI3 −133.3; KI −78.6; LuF3 −402.3.
ΔE = 3×(−78.6) + 1×(−402.3) − 3×(−135.8) − 1×(−133.3) ≈ −97 ± 1.7 kcal/mol

3 BeTe + Sc2Se3 ⟶ 3 BeSe + Sc2Te3
Formation energies (kcal/mol): BeTe −25.8; Sc2Se3 −227.1; BeSe −48.6; Sc2Te3 −165.0.
ΔE = 3×(−48.6) + 1×(−165.0) − 3×(−25.8) − 1×(−227.1) ≈ −6 ± 8 kcal/mol

4 KF + ZrTe2 ⟶ 2 K2Te + ZrF4
Formation energies (kcal/mol): KF −135.77; ZrTe2 −71.01; K2Te −82.02; ZrF4 −458.61.
ΔE = 2×(−82.02) + 1×(−458.61) − 4×(−135.77) − 1×(−71.01) ≈ −9 ± 8 kcal/mol

4 NaCl + ZrO2 ⟶ 2 Na2O + ZrCl4
Formation energies (kcal/mol): NaCl −98.66; ZrO2 −262.86; Na2O −98.94; ZrCl4 −236.24.
ΔE = 2×(−98.94) + 1×(−236.24) − 4×(−98.66) − 1×(−262.86) ≈ 223 ± 4 kcal/mol

4 GaF3 + Zr3N4 ⟶ 4 GaN + 3 ZrF4
Formation energies (kcal/mol): GaF3 −271.3; Zr3N4 −271.7; GaN −31.5; ZrF4 −458.6.
ΔE = 4×(−31.5) + 3×(−458.6) − 4×(−271.3) − 1×(−271.7) ≈ −145 ± 18 kcal/mol

---

3 MgTe + 2 GdN → Mg3N2 + Gd2Te3   17 ± 8 kcal/mol
3 BaI2 + Y2Te3 → 3 BaTe + 2 YI3   39 ± 10 kcal/mol
Be3N2 + Y2O3 → 3 BeO + 2 YN   -12 ± 8 kcal/mol
2 NaBr + BaCl2 → 2 NaCl + BaBr2   1 ± 1.2 kcal/mol

---

## Median bond lengths in relaxed crystals

bond,neighbours,"average length, median (Å)","average length, middle 80% (Å)",crystals,example
Mg–Te,4,2.77,2.76–2.78,13,MgIn2Te4

---

## Crystal structures of MgTe (±0.3 kcal/mol)

A) Fm-3m, 51.1 Å³ per formula unit, energy above the lowest 1.7 kcal/mol; a = 5.892 Å
   Mg (0.000, 0.000, 0.000): 6 Te at 2.95 Å
   Te (0.500, 0.000, 0.000): 6 Mg at 2.95 Å

B) P6_3mc, 65.8 Å³ per formula unit, energy above the lowest 0.0 kcal/mol; a = 4.540 Å, c = 7.375 Å
   Mg (0.333, 0.667, 0.997): 4 Te at 2.77 Å
   Te (0.333, 0.667, 0.373): 4 Mg at 2.77 Å

C) P6_3/mmc, 51.1 Å³ per formula unit, energy above the lowest 1.2 kcal/mol; a = 4.165 Å, c = 6.808 Å
   Mg (0.000, 0.000, 0.500): 6 Te at 2.95 Å, 2 Mg at 3.40 Å
   Te (0.333, 0.667, 0.250): 6 Mg at 2.95 Å

D) F-43m, 65.7 Å³ per formula unit, energy above the lowest 0.1 kcal/mol; a = 6.406 Å
   Mg (0.750, 0.750, 0.750): 4 Te at 2.77 Å
   Te (0.000, 0.000, 0.000): 4 Mg at 2.77 Å

---

## Mg tellurides (±3 kJ/mol per atom of the compound)

| compound | Te per Mg | formation energy per Mg (kJ/mol) | formation energy per Te (kJ/mol) |
| --- | --- | --- | --- |
| MgTe | 1.00 | -208 | -208 |
| MgTe2 | 2.00 | -219 | -110 |

MgTe + Te → MgTe2: -12 ± 11 kJ/mol, or -12 per Te

---

## Reactions of solids, 0 K

3 MgTe + Al2O3 = 3 MgO + Al2Te3   53 ± 8 kcal/mol
K2Se + ZnO = K2O + ZnSe   47 ± 3 kcal/mol
Cs2S + CaTe = Cs2Te + CaS   -25 ± 3 kcal/mol
2 BaS + HfBr4 = 2 BaBr2 + HfS2   -85 ± 5 kcal/mol